Crystal structures of US2 (computed, machine-learned potential, ±0.5 kcal/mol)

1) P-62m, 60.5 Å³ per formula unit, energy above the lowest 0.3 kcal/mol; a = 7.225 Å, c = 4.016 Å
   U (0.667, 0.333, 0.500): 9 S at 2.72–2.98 Å
   U (0.000, 0.000, 0.000): 9 S at 2.74–2.92 Å
   S (0.000, 0.596, 0.000): 5 U at 2.92–2.98 Å
   S (0.259, 0.000, 0.500): 4 U at 2.72–2.74 Å
2) I422, 59.0 Å³ per formula unit, energy above the lowest 3.1 kcal/mol; a = 10.680 Å, c = 5.174 Å
   U (0.338, 0.162, 0.750): 10 S at 2.77–3.02 Å
   U (0.500, 0.500, 0.500): 8 S at 2.81 Å
   S (0.781, 0.082, 0.753): 5 U at 2.80–3.02 Å
   S (0.500, 0.000, 0.500): 4 U at 2.77 Å
3) Pnma, 61.0 Å³ per formula unit, energy above the lowest 0.0 kcal/mol; a = 7.074 Å, b = 4.088 Å, c = 8.437 Å
   U (0.751, 0.250, 0.624): 9 S at 2.71–3.12 Å
   S (0.032, 0.250, 0.165): 5 U at 2.88–3.12 Å
   S (0.639, 0.250, 0.931): 4 U at 2.71–2.78 Å


Crystal structures of USb (±0.3 kcal/mol)

1) Fm-3m, 59.9 Å³ per formula unit, energy above the lowest 0.0 kcal/mol; a = 6.212 Å
   U (0.000, 0.500, 0.000): 6 Sb at 3.11 Å, 12 U at 4.39 Å
   Sb (0.500, 0.500, 0.000): 6 U at 3.11 Å
2) Pm-3m, 51.6 Å³ per formula unit, energy above the lowest 4.4 kcal/mol; a = 3.722 Å
   U (0.500, 0.500, 0.500): 8 Sb at 3.22 Å, 6 U at 3.72 Å
   Sb (0.000, 0.000, 0.000): 8 U at 3.22 Å


Crystal structures of USeS (±0.5 kcal/mol)

1) Pnma, 64.8 Å³ per formula unit, energy above the lowest 0.0 kcal/mol
   U: 4 S at 2.74–2.77 Å, 5 Se at 3.03–3.10 Å
   Se: 5 U at 3.03–3.10 Å
   S: 4 U at 2.74–2.77 Å
2) Pnma, 68.8 Å³ per formula unit, energy above the lowest 8.0 kcal/mol
   U: 4 S at 2.74–2.83 Å, 4 Se at 2.87–3.05 Å
   Se: 4 U at 2.87–3.05 Å
   S: 4 U at 2.74–2.83 Å


Crystal structures of USi2

A) I4_1/amd, 54.1 Å³ per formula unit, energy above the lowest 0.6 kcal/mol; a = 3.902 Å, c = 14.202 Å; origin choice 2
   U (0.000, 0.750, 0.125): 12 Si at 2.99–3.08 Å, 8 U at 3.90–4.05 Å
   Si (0.500, 0.250, 0.043): 3 Si at 2.30–2.33 Å, 6 U at 2.99–3.08 Å
B) P6/mmm, 53.6 Å³ per formula unit, energy above the lowest 0.0 kcal/mol; a = 4.036 Å, c = 3.798 Å
   U (0.000, 0.000, 0.000): 12 Si at 3.01 Å, 8 U at 3.80–4.04 Å
   Si (0.667, 0.333, 0.500): 3 Si at 2.33 Å, 6 U at 3.01 Å